## Relaxed crystal structure (computed, ±0.03 eV per atom)

Pr12Ge5S28
Space group P1 (No. 1), 45 atoms in the conventional cell
Cell: a = 10.092 Å, b = 11.510 Å, c = 11.609 Å, α = 60.32 °, β = 64.24 °, γ = 89.99 °
Pr ×1; neighbours 8 S at 2.84–3.01 Å
Pr ×1; neighbours 8 S at 2.76–3.43 Å
Pr ×1; neighbours 8 S at 2.76–3.40 Å
Pr ×1; neighbours 8 S at 2.81–3.03 Å
Pr ×1; neighbours 8 S at 2.77–3.38 Å
Pr ×1; neighbours 8 S at 2.84–2.99 Å
Pr ×1; neighbours 8 S at 2.76–3.12 Å
Pr ×1; neighbours 8 S at 2.83–3.18 Å
Pr ×1; neighbours 8 S at 2.85–3.17 Å
Pr ×1; neighbours 8 S at 2.78–3.08 Å
Pr ×1; neighbours 8 S at 2.84–3.16 Å
Pr ×1; neighbours 8 S at 2.77–3.10 Å
Ge ×1; neighbours 4 S at 2.17–2.22 Å
Ge ×1; neighbours 4 S at 2.17–2.23 Å
Ge ×1; neighbours 4 S at 2.18–2.23 Å
Ge ×1; neighbours 4 S at 2.17–2.23 Å
Ge ×1; neighbours 6 S at 2.41–2.49 Å
S ×1; neighbours 4 Pr at 2.78–2.95 Å
S ×1; neighbours 1 Ge at 2.41 Å, 4 Pr at 2.85–3.43 Å
S ×1; neighbours 1 Ge at 2.43 Å, 4 Pr at 2.86–3.40 Å
S ×1; neighbours 4 Pr at 2.76–2.98 Å
S ×1; neighbours 1 Ge at 2.43 Å, 4 Pr at 2.85–3.38 Å
S ×1; neighbours 4 Pr at 2.76–2.98 Å
S ×1; neighbours 1 Ge at 2.48 Å, 4 Pr at 2.82–3.18 Å
S ×1; neighbours 4 Pr at 2.78–2.98 Å
S ×1; neighbours 4 Pr at 2.76–3.00 Å
S ×1; neighbours 1 Ge at 2.46 Å, 4 Pr at 2.86–3.17 Å
S ×1; neighbours 4 Pr at 2.76–3.01 Å
S ×1; neighbours 1 Ge at 2.49 Å, 4 Pr at 2.84–3.16 Å
S ×1; neighbours 1 Ge at 2.17 Å, 3 Pr at 2.97–3.03 Å
S ×1; neighbours 1 Ge at 2.17 Å, 3 Pr at 2.97–3.04 Å
S ×1; neighbours 1 Ge at 2.17 Å, 3 Pr at 2.98–3.06 Å
S ×1; neighbours 1 Ge at 2.18 Å, 3 Pr at 2.95–3.03 Å
S ×1; neighbours 1 Ge at 2.22 Å, 3 Pr at 2.90–3.10 Å
S ×1; neighbours 1 Ge at 2.22 Å, 3 Pr at 2.85–2.94 Å
S ×1; neighbours 1 Ge at 2.22 Å, 3 Pr at 2.84–2.96 Å
S ×1; neighbours 1 Ge at 2.22 Å, 3 Pr at 2.92–3.06 Å
S ×1; neighbours 1 Ge at 2.21 Å, 3 Pr at 2.95–3.04 Å
S ×1; neighbours 1 Ge at 2.23 Å, 3 Pr at 2.81–3.04 Å
S ×1; neighbours 1 Ge at 2.23 Å, 3 Pr at 2.89–2.99 Å
S ×1; neighbours 1 Ge at 2.21 Å, 3 Pr at 2.84–3.04 Å
S ×1; neighbours 1 Ge at 2.22 Å, 3 Pr at 2.83–3.02 Å
S ×1; neighbours 1 Ge at 2.22 Å, 3 Pr at 2.91–3.01 Å
S ×1; neighbours 1 Ge at 2.21 Å, 3 Pr at 2.89–3.00 Å
S ×1; neighbours 1 Ge at 2.23 Å, 3 Pr at 2.85–3.03 Å
Volume 1014.6 Å³ per formula unit, formation energy -80.42 eV per formula unit